Ternary sulfides from Na2S and sulfides of group 13 (computed, ±0.16 eV)

element,reaction,reaction energy per formula unit formed (eV)
B,B2S3 + 3 Na2S = 2 Na3BS3,-0.79
Al,Al2S3 + 3 Na2S = 2 Na3AlS3,-0.92
Ga,Ga2S3 + 3 Na2S = 2 Na3GaS3,-0.80
In,In2S3 + 3 Na2S = 2 Na3InS3,-0.66


Ternary fluorides from NaF and fluorides of group 13 (±0.07 eV)

element  reaction                energy per formula unit of product (eV)
Al       AlF3 + 3 NaF = Na3AlF6  -0.85
Ga       GaF3 + 3 NaF = Na3GaF6  -0.02
In       InF3 + 3 NaF = Na3InF6  -0.51


Ternary fluorides from NaF and fluorides of the 3d metals

element  reaction                reaction energy per formula unit formed (eV)
Sc       ScF3 + 3 NaF → Na3ScF6  -0.42
Cr       CrF3 + 3 NaF → Na3CrF6  -0.90
Fe       FeF3 + 3 NaF → Na3FeF6  -0.74
Co       CoF3 + 3 NaF → Na3CoF6  -0.84